## Reaction energies between solids at 0 K (calculated, machine-learned potential)

Li2Se + CaS ⟶ Li2S + CaSe
Formation energies (kcal/mol): Li2Se -101; CaS -114; Li2S -107; CaSe -107.
ΔE = 1×(-107) + 1×(-107) − 1×(-101) − 1×(-114) = 1 ± 3 kcal/mol

3 CdS + 2 LuBr3 ⟶ 3 CdBr2 + Lu2S3
Formation energies (kcal/mol): CdS -37; LuBr3 -184; CdBr2 -73; Lu2S3 -270.
ΔE = 3×(-73) + 1×(-270) − 3×(-37) − 2×(-184) = -10 ± 7 kcal/mol

Ca3N2 + 2 LaF3 ⟶ 3 CaF2 + 2 LaN
Formation energies (kcal/mol): Ca3N2 -97.2; LaF3 -412.2; CaF2 -294.6; LaN -65.1.
ΔE = 3×(-294.6) + 2×(-65.1) − 1×(-97.2) − 2×(-412.2) ≈ -92 ± 10 kcal/mol

2 Li2Te + HfBr4 ⟶ 4 LiBr + HfTe2
Formation energies (kcal/mol): Li2Te -83; HfBr4 -169; LiBr -82; HfTe2 -69.
ΔE = 4×(-82) + 1×(-69) − 2×(-83) − 1×(-169) = -62 ± 8 kcal/mol

K2O + ZnF2 ⟶ 2 KF + ZnO
Formation energies (kcal/mol): K2O -84; ZnF2 -185; KF -136; ZnO -84.
ΔE = 2×(-136) + 1×(-84) − 1×(-84) − 1×(-185) = -87 ± 2 kcal/mol

3 CaO + 2 LaF3 ⟶ 3 CaF2 + La2O3
Formation energies (kcal/mol): CaO -151.8; LaF3 -412.2; CaF2 -294.6; La2O3 -428.3.
ΔE = 3×(-294.6) + 1×(-428.3) − 3×(-151.8) − 2×(-412.2) ≈ -32 ± 5 kcal/mol